Crystal structures (calculated, ±0.05 eV per atom)

V3S
Space group P4_2/nbc (No. 133), 32 atoms in the conventional cell
Cell: a = 9.330 Å, c = 4.630 Å
V ×8; neighbours 2 S at 2.35 Å, 10 V at 2.38–2.86 Å
V ×8; neighbours 4 S at 2.36–3.01 Å, 7 V at 2.63–2.74 Å
V ×8; neighbours 4 S at 2.39 Å, 5 V at 2.63–2.85 Å
S ×8; neighbours 10 V at 2.35–3.01 Å
Volume 50.4 Å³ per formula unit, formation energy -2.48 eV per formula unit

LiMn3P3O11
Space group P2_1/c (No. 14), 72 atoms in the conventional cell
Cell: a = 7.747 Å, b = 9.270 Å, c = 11.743 Å, β = 91.42 °
Li ×4; neighbours 5 O at 2.01–2.42 Å
Mn ×4; neighbours 5 O at 2.03–2.58 Å
Mn ×4; neighbours 6 O at 2.10–2.53 Å
Mn ×4; neighbours 6 O at 2.13–2.65 Å
P ×4; neighbours 4 O at 1.50–1.59 Å
P ×4; neighbours 4 O at 1.49–1.60 Å
P ×4; neighbours 4 O at 1.52–1.55 Å
O ×4; neighbours 1 P at 1.50 Å, 2 Li at 2.01–2.04 Å
O ×4; neighbours 1 P at 1.49 Å, 1 Mn at 2.03 Å
O ×4; neighbours 1 P at 1.52 Å, 1 Mn at 2.03 Å, 1 Li at 2.19 Å
O ×4; neighbours 1 P at 1.51 Å, 2 Mn at 2.06–2.37 Å
O ×4; neighbours 1 P at 1.53 Å, 2 Mn at 2.13–2.58 Å, 1 Li at 2.30 Å
O ×4; neighbours 1 P at 1.55 Å, 2 Mn at 2.11–2.18 Å
O ×4; neighbours 2 P at 1.59–1.60 Å
O ×4; neighbours 1 P at 1.54 Å, 3 Mn at 2.15–2.53 Å
O ×4; neighbours 1 P at 1.54 Å, 2 Mn at 2.11–2.65 Å, 1 Li at 2.42 Å
O ×4; neighbours 1 P at 1.52 Å, 2 Mn at 2.11–2.16 Å
O ×4; neighbours 1 P at 1.55 Å, 2 Mn at 2.10–2.16 Å
Volume 210.8 Å³ per formula unit, formation energy -44.77 eV per formula unit

Li7Mn5O12
Space group P-1 (No. 2), 48 atoms in the conventional cell
Cell: a = 6.330 Å, b = 8.180 Å, c = 8.425 Å, α = 89.97 °, β = 89.91 °, γ = 70.78 °
Li ×2; neighbours 6 O at 2.06–2.32 Å
Li ×1; neighbours 6 O at 2.06–2.11 Å
Li ×1; neighbours 6 O at 2.03–2.12 Å
Li ×1; neighbours 6 O at 2.00–2.11 Å
Li ×1; neighbours 6 O at 2.02–2.11 Å
Li ×2; neighbours 5 O at 1.95–2.13 Å
Li ×2; neighbours 6 O at 2.03–2.45 Å
Li ×2; neighbours 6 O at 2.04–2.20 Å
Li ×2; neighbours 6 O at 2.03–2.22 Å
Mn ×2; neighbours 6 O at 1.88–1.93 Å
Mn ×2; neighbours 6 O at 1.90–2.14 Å
Mn ×2; neighbours 6 O at 1.88–1.96 Å
Mn ×2; neighbours 6 O at 1.89–2.22 Å
Mn ×2; neighbours 6 O at 1.89–2.18 Å
O ×2; neighbours 3 Mn at 1.94–2.02 Å, 3 Li at 2.08–2.45 Å
O ×2; neighbours 3 Mn at 1.95 Å, 2 Li at 2.09–2.16 Å
O ×2; neighbours 2 Mn at 1.89–1.93 Å, 4 Li at 2.08–2.12 Å
O ×2; neighbours 2 Mn at 1.90–1.92 Å, 4 Li at 2.03–2.26 Å
O ×2; neighbours 2 Mn at 1.90–1.93 Å, 4 Li at 2.00–2.20 Å
O ×2; neighbours 2 Mn at 1.88–1.93 Å, 4 Li at 2.02–2.12 Å
O ×2; neighbours 2 Mn at 1.89–1.93 Å, 4 Li at 2.03–2.32 Å
O ×2; neighbours 2 Mn at 1.89–1.93 Å, 4 Li at 2.04–2.26 Å
O ×2; neighbours 3 Mn at 1.88–2.16 Å, 3 Li at 1.98–2.14 Å
O ×2; neighbours 3 Mn at 1.91–2.22 Å, 3 Li at 2.05–2.17 Å
O ×2; neighbours 3 Mn at 1.93–2.18 Å, 3 Li at 2.06–2.19 Å
O ×2; neighbours 3 Mn at 1.91–2.15 Å, 3 Li at 1.95–2.06 Å
Volume 206.0 Å³ per formula unit, formation energy -52.24 eV per formula unit

Ce3In4Ge
Space group I4/mcm (No. 140), 32 atoms in the conventional cell
Cell: a = 8.453 Å, c = 11.839 Å
Ce ×8; neighbours 2 Ge at 3.16 Å, 8 In at 3.17–3.76 Å, 9 Ce at 3.91–4.47 Å
Ce ×4; neighbours 2 Ge at 2.96 Å, 8 In at 3.34 Å, 8 Ce at 4.33 Å
In ×16; neighbours 4 In at 2.90–3.44 Å, 6 Ce at 3.17–3.76 Å
Ge ×4; neighbours 6 Ce at 2.96–3.16 Å
Volume 211.5 Å³ per formula unit, formation energy -5.56 eV per formula unit
Same arrangement of atoms: La3In4Ge, Nd3In4Ge

---

Crystal structures (±0.05 eV/atom)

NdZr3F15
Space group R3m (No. 160), 57 atoms in the conventional cell
Cell: a = 12.246 Å, c = 6.114 Å
Nd ×3 at 0.3333 0.6667 0.6681; neighbours 9 F at 2.32–2.41 Å
Zr ×9 at 0.8104 0.1896 0.8289; neighbours 7 F at 1.97–2.16 Å
F ×18 at 0.9580 0.5858 0.9364; neighbours 2 Zr at 2.12–2.16 Å
F ×9 at 0.8865 0.1135 0.0137; neighbours 1 Zr at 1.97 Å, 1 Nd at 2.41 Å
F ×9 at 0.7403 0.2597 0.6181; neighbours 1 Zr at 1.97 Å, 1 Nd at 2.33 Å
F ×9 at 0.0790 0.9210 0.7384; neighbours 1 Zr at 2.02 Å, 1 Nd at 2.32 Å
Volume 264.7 Å³ per formula unit, formation energy -4.052 eV/atom

PmSmHg2
Space group Fm-3m (No. 225), 16 atoms in the conventional cell
Cell: a = 7.468 Å
Pm ×4 at 0.0000 0.5000 0.0000; neighbours 8 Hg at 3.23 Å, 6 Sm at 3.73 Å
Sm ×4 at 0.5000 0.5000 0.0000; neighbours 8 Hg at 3.23 Å, 6 Pm at 3.73 Å
Hg ×8 at 0.7500 0.7500 0.2500; neighbours 4 Pm at 3.23 Å, 4 Sm at 3.23 Å
Volume 104.1 Å³ per formula unit, formation energy -0.650 eV/atom